Crystal structures (calculated, from a machine-learned potential, ±1.2 kcal/mol per atom)

### Ti2CuSb3
Space group P-4m2 (No. 115), 6 atoms in the conventional cell
Cell: a = 3.769 Å, c = 8.190 Å
Ti ×2 at 0.0000 0.5000 0.7632
Cu ×1 at 0.5000 0.5000 0.5000
Sb ×2 at 0.0000 0.5000 0.1246
Sb ×1 at 0.0000 0.0000 0.5000
Volume 116.4 Å³ per formula unit, formation energy −54 kcal/mol
Same arrangement of atoms: Zr2CuSb3

---

### Ti5CuSb2
Space group I4/mcm (No. 140), 32 atoms in the conventional cell
Cell: a = 10.384 Å, c = 5.129 Å
Ti ×16 at 0.9253 0.2158 0.5000
Ti ×4 at 0.0000 0.5000 0.2500
Cu ×4 at 0.0000 0.0000 0.2500
Sb ×8 at 0.1637 0.3363 0.5000
Volume 138.3 Å³ per formula unit, formation energy −84 kcal/mol
Same arrangement of atoms: Ti5FeSb2, Ti5MnSb2, Nb5SiSn2, Ti5CoSb2

---

### Ti5CuSb3
Space group P6_3/mcm (No. 193), 18 atoms in the conventional cell
Cell: a = 8.109 Å, c = 5.488 Å
Ti ×4 at 0.3333 0.6667 0.0000
Ti ×6 at 0.7297 0.0000 0.7500
Cu ×2 at 0.0000 0.0000 0.5000
Sb ×6 at 0.3818 0.0000 0.7500
Volume 156.2 Å³ per formula unit, formation energy −118 kcal/mol

---

### TmCuSb2
Space group P4/nmm (No. 129), 8 atoms in the conventional cell, origin choice 2
Cell: a = 4.220 Å, c = 9.730 Å
Tm ×2 at 0.2500 0.2500 0.7531
Cu ×2 at 0.7500 0.2500 0.5000
Sb ×2 at 0.7500 0.2500 0.0000
Sb ×2 at 0.2500 0.2500 0.3356
Volume 86.6 Å³ per formula unit, formation energy −67 kcal/mol
Same arrangement of atoms: TbPdSb2, SmCuSb2, UNiAs2, TbCuSb2

---

### Tm3Cu20Sb11
Space group F-43m (No. 216), 272 atoms in the conventional cell
Cell: a = 16.718 Å
Tm ×24 at 0.5000 0.2604 0.5000
Cu ×16 at 0.9479 0.9479 0.0521
Cu ×48 at 0.3645 0.8645 0.7461
Cu ×48 at 0.3095 0.8095 0.9992
Cu ×48 at 0.8649 0.8649 0.7542
Sb ×16 at 0.1025 0.6025 0.8975
Sb ×48 at 0.3433 0.8433 0.4992
Sb ×4 at 0.2500 0.7500 0.2500
Sb ×16 at 0.3972 0.3972 0.6028
Sb ×4 at 0.2500 0.7500 0.7500
Volume 584.0 Å³ per formula unit, formation energy −201 kcal/mol
Same arrangement of atoms: Tb3Cu20Sb11, Dy3Cu20Sb11

---

### YCuSb2
Space group P4/nmm (No. 129), 8 atoms in the conventional cell, origin choice 2
Cell: a = 4.240 Å, c = 9.846 Å
Y ×2 at 0.7500 0.7500 0.7535
Cu ×2 at 0.2500 0.7500 0.5000
Sb ×2 at 0.7500 0.2500 0.0000
Sb ×2 at 0.2500 0.2500 0.6614
Volume 88.5 Å³ per formula unit, formation energy −71 kcal/mol
Same arrangement of atoms: SmPdSb2, TmCuSb2, UCoAs2, CePdSb2

---

### YbCuSb
Space group P6_3/mmc (No. 194), 6 atoms in the conventional cell
Cell: a = 4.436 Å, c = 7.952 Å
Yb ×2 at 0.0000 0.0000 0.0000
Cu ×2 at 0.3333 0.6667 0.7500
Sb ×2 at 0.6667 0.3333 0.7500
Volume 67.7 Å³ per formula unit, formation energy −56 kcal/mol
Same arrangement of atoms: LiBaP, EuAgP, CePdP, NdAgSi

---

### Zr5CuSb3
Space group P6_3/mcm (No. 193), 18 atoms in the conventional cell
Cell: a = 8.530 Å, c = 5.789 Å
Zr ×4 at 0.3333 0.6667 0.5000
Zr ×6 at 0.7340 0.0000 0.2500
Cu ×2 at 0.0000 0.0000 0.0000
Sb ×6 at 0.3841 0.0000 0.2500
Volume 182.4 Å³ per formula unit, formation energy −170 kcal/mol
Same arrangement of atoms: U5CrSb3, Dy5CuPb3, Zr5ZnSn3, La5MnPb3